# Relaxed crystal structures (calculated, machine-learned potential, ±0.05 eV/atom)

La6Sm2Cr3Fe5O20
Space group P1 (No. 1), 144 atoms in the conventional cell
Cell: a = 10.925 Å, b = 11.053 Å, c = 16.866 Å, α = 72.92 °, β = 71.12 °, γ = 89.99 °
La: neighbours 9 to 10 O at 2.33–3.41 Å
Sm: neighbours 9 O at 2.29–3.29 Å
Cr: neighbours 6 O at 1.94–2.03 Å
Fe: neighbours 4 to 6 O at 1.84–2.16 Å
O: neighbours 0 to 2 Fe at 1.84–2.16 Å, 0 to 4 La at 2.33–3.41 Å, 0 to 2 Cr at 1.94–2.03 Å, 0 to 3 Sm at 2.29–3.29 Å
Volume 458.0 Å³ per formula unit, formation energy -2.762 eV/atom

Nd10GaTi9O34
Space group P2_1/c (No. 14), 108 atoms in the conventional cell
Cell: a = 7.664 Å, b = 5.432 Å, c = 31.358 Å, β = 97.00 °
Nd ×4 at 0.7566 0.4923 0.0065; neighbours 12 O at 2.33–3.29 Å
Nd ×4 at 0.7104 0.4898 0.4187; neighbours 10 O at 2.31–3.05 Å
Nd ×4 at 0.8003 0.4979 0.5953; neighbours 12 O at 2.36–3.32 Å
Nd ×4 at 0.6418 0.9047 0.2805; neighbours 7 O at 2.30–2.44 Å
Nd ×4 at 0.8557 0.4683 0.2027; neighbours 10 O at 2.38–3.28 Å
Ti ×4 at 0.5812 0.9696 0.1763; neighbours 6 O at 1.84–2.18 Å
Ti ×4 at 0.9532 0.9922 0.4063; neighbours 6 O at 1.82–2.18 Å
Ti ×4 at 0.0935 0.9616 0.1787; neighbours 6 O at 1.76–2.25 Å
Ti ×2 at 0.5000 0.0000 0.0000; neighbours 6 O at 1.99–2.03 Å
Ti ×4 at 0.5476 0.4889 0.0928; neighbours 6 O at 1.83–2.14 Å
Ga ×2 at 0.0000 0.0000 0.0000; neighbours 6 O at 1.94–2.02 Å
O ×4 at 0.0822 0.8100 0.1190; neighbours 2 Ti at 1.91–2.03 Å, 2 Nd at 2.31–2.43 Å
O ×4 at 0.0110 0.7169 0.4479; neighbours 1 Ti at 2.00 Å, 1 Ga at 2.02 Å, 4 Nd at 2.40–3.25 Å
O ×4 at 0.6314 0.1876 0.2213; neighbours 1 Ti at 1.85 Å, 3 Nd at 2.40–2.42 Å
O ×4 at 0.7516 0.9214 0.9974; neighbours 1 Ga at 1.94 Å, 1 Ti at 1.99 Å, 4 Nd at 2.35–3.11 Å
O ×4 at 0.5212 0.2036 0.4639; neighbours 2 Ti at 1.99–2.14 Å, 4 Nd at 2.36–3.32 Å
O ×4 at 0.7920 0.5748 0.0815; neighbours 2 Ti at 1.99 Å, 3 Nd at 2.36–3.14 Å
O ×4 at 0.5837 0.6995 0.2117; neighbours 1 Ti at 1.84 Å, 3 Nd at 2.39–2.48 Å
O ×4 at 0.5624 0.2144 0.0525; neighbours 2 Ti at 1.97–2.03 Å, 4 Nd at 2.42–3.29 Å
O ×4 at 0.0616 0.7116 0.0362; neighbours 1 Ga at 1.96 Å, 1 Ti at 2.18 Å, 4 Nd at 2.33–3.29 Å
O ×4 at 0.6650 0.5586 0.3304; neighbours 2 Ti at 1.93–1.98 Å, 2 Nd at 2.44–2.77 Å
O ×4 at 0.9896 0.7956 0.3611; neighbours 2 Ti at 1.82–2.25 Å, 2 Nd at 2.54–2.62 Å
O ×4 at 0.6306 0.2921 0.1381; neighbours 2 Ti at 1.83–2.18 Å, 2 Nd at 2.53–2.67 Å
O ×4 at 0.7053 0.9299 0.4099; neighbours 2 Ti at 1.95 Å, 3 Nd at 2.41–3.05 Å
O ×4 at 0.1292 0.6771 0.2054; neighbours 1 Ti at 1.76 Å, 3 Nd at 2.30–3.28 Å
O ×4 at 0.8364 0.9001 0.1707; neighbours 2 Ti at 1.98–2.02 Å, 3 Nd at 2.41–3.24 Å
O ×4 at 0.9045 0.6732 0.2738; neighbours 1 Ti at 1.88 Å, 3 Nd at 2.40–2.48 Å
O ×4 at 0.5371 0.8073 0.1192; neighbours 2 Ti at 1.92–1.99 Å, 2 Nd at 2.33–2.47 Å
Volume 647.8 Å³ per formula unit, formation energy -3.565 eV/atom

Na5Zr2Si12O37
Space group P1 (No. 1), 56 atoms in the conventional cell
Cell: a = 9.661 Å, b = 9.896 Å, c = 10.292 Å, α = 65.62 °, β = 69.42 °, γ = 63.32 °
Na ×1 at 0.7350 0.7591 0.5281; neighbours 7 O at 2.29–2.99 Å
Na ×1 at 0.2609 0.2509 0.0077; neighbours 7 O at 2.29–2.94 Å
Na ×1 at 0.2772 0.2220 0.5231; neighbours 7 O at 2.26–2.99 Å
Na ×1 at 0.7260 0.7963 0.9954; neighbours 7 O at 2.40–2.71 Å
Na ×1 at 0.1663 0.6446 0.4032; neighbours 6 O at 2.16–2.79 Å
Zr ×1 at 0.9899 0.4891 0.7570; neighbours 6 O at 1.98–2.15 Å
Zr ×1 at 0.5178 0.0025 0.2606; neighbours 6 O at 2.03–2.12 Å
Si ×1 at 0.9423 0.8801 0.6075; neighbours 4 O at 1.58–1.67 Å
Si ×1 at 0.3975 0.4266 0.0995; neighbours 4 O at 1.60–1.66 Å
Si ×1 at 0.1117 0.1134 0.4119; neighbours 4 O at 1.58–1.65 Å
Si ×1 at 0.5889 0.6310 0.9103; neighbours 4 O at 1.59–1.66 Å
Si ×1 at 0.4021 0.3942 0.6047; neighbours 4 O at 1.59–1.65 Å
Si ×1 at 0.9290 0.8567 0.1123; neighbours 4 O at 1.60–1.65 Å
Si ×1 at 0.5905 0.6123 0.3914; neighbours 4 O at 1.58–1.67 Å
Si ×1 at 0.1141 0.0796 0.8983; neighbours 4 O at 1.58–1.68 Å
Si ×1 at 0.8526 0.3722 0.5575; neighbours 4 O at 1.57–1.71 Å
Si ×1 at 0.3552 0.8657 0.0818; neighbours 4 O at 1.60–1.65 Å
Si ×1 at 0.6597 0.1230 0.4674; neighbours 4 O at 1.58–1.67 Å
Si ×1 at 0.1126 0.6275 0.9371; neighbours 4 O at 1.59–1.69 Å
O ×1 at 0.0616 0.9604 0.4798; neighbours 2 Si at 1.60 Å
O ×1 at 0.5475 0.4821 0.0343; neighbours 2 Si at 1.61 Å
O ×1 at 0.4476 0.5461 0.4913; neighbours 2 Si at 1.61–1.63 Å, 1 Na at 2.79 Å
O ×1 at 0.0069 0.9743 0.9772; neighbours 2 Si at 1.58–1.60 Å
O ×1 at 0.5085 0.2413 0.5473; neighbours 2 Si at 1.61 Å, 1 Na at 2.43 Å
O ×1 at 0.9762 0.7016 0.0610; neighbours 2 Si at 1.62–1.65 Å, 1 Na at 2.40 Å
O ×1 at 0.7558 0.4714 0.4281; neighbours 2 Si at 1.61 Å
O ×1 at 0.2451 0.0372 0.9861; neighbours 2 Si at 1.61–1.65 Å, 1 Na at 2.29 Å
O ×1 at 0.9494 0.8684 0.7721; neighbours 1 O at 1.49 Å, 1 Si at 1.67 Å, 1 Na at 2.64 Å
O ×1 at 0.3118 0.4406 0.2671; neighbours 1 Si at 1.66 Å, 2 Na at 2.53–2.66 Å
O ×1 at 0.0958 0.2074 0.2399; neighbours 1 Si at 1.65 Å, 1 Na at 2.35 Å
O ×1 at 0.5636 0.6604 0.7476; neighbours 1 Si at 1.66 Å, 1 Na at 2.41 Å
O ×1 at 0.5671 0.7734 0.4080; neighbours 1 Si at 1.58 Å, 1 Zr at 2.09 Å, 1 Na at 2.29 Å
O ×1 at 0.0168 0.2636 0.8629; neighbours 1 Si at 1.58 Å, 1 Zr at 1.98 Å
O ×1 at 0.2216 0.4231 0.6207; neighbours 1 Si at 1.59 Å, 1 Zr at 2.15 Å, 2 Na at 2.36–2.42 Å
O ×1 at 0.7397 0.9313 0.1395; neighbours 1 Si at 1.60 Å, 1 Zr at 2.03 Å, 1 Na at 2.44 Å
O ×1 at 0.7607 0.9924 0.5923; neighbours 2 Si at 1.62 Å, 1 Na at 2.78 Å
O ×1 at 0.2802 0.5445 0.9856; neighbours 2 Si at 1.61–1.62 Å, 1 Na at 2.91 Å
O ×1 at 0.0091 0.2302 0.5137; neighbours 2 Si at 1.61–1.63 Å, 1 Na at 2.59 Å
O ×1 at 0.4956 0.7915 0.9561; neighbours 2 Si at 1.61–1.65 Å, 1 Na at 2.42 Å
O ×1 at 0.2936 0.0748 0.3952; neighbours 1 Si at 1.58 Å, 1 Zr at 2.11 Å, 1 Na at 2.26 Å
O ×1 at 0.7729 0.6014 0.8670; neighbours 1 Si at 1.59 Å, 1 Zr at 2.05 Å, 1 Na at 2.56 Å
O ×1 at 0.9772 0.7115 0.5995; neighbours 1 Si at 1.58 Å, 1 Zr at 2.11 Å, 2 Na at 2.30–2.48 Å
O ×1 at 0.4387 0.2423 0.1281; neighbours 1 Si at 1.60 Å, 1 Zr at 2.12 Å, 1 Na at 2.40 Å
O ×1 at 0.6077 0.0429 0.3963; neighbours 1 Si at 1.58 Å, 1 Zr at 2.12 Å, 2 Na at 2.48–2.99 Å
O ×1 at 0.0800 0.5027 0.9030; neighbours 1 Si at 1.59 Å, 1 Zr at 2.06 Å, 1 Na at 2.37 Å
O ×1 at 0.8913 0.4784 0.6092; neighbours 1 Si at 1.57 Å, 1 Zr at 2.12 Å, 1 Na at 2.43 Å
O ×1 at 0.4375 0.9204 0.1552; neighbours 1 Si at 1.63 Å, 1 Zr at 2.08 Å, 2 Na at 2.71–2.94 Å
O ×1 at 0.4126 0.3542 0.7744; neighbours 1 Si at 1.65 Å, 1 Na at 2.41 Å
O ×1 at 0.9854 0.8135 0.2611; neighbours 1 Si at 1.63 Å, 2 Na at 2.27–2.99 Å
O ×1 at 0.6087 0.6378 0.2163; neighbours 1 Si at 1.67 Å, 1 Na at 2.40 Å
O ×1 at 0.2342 0.0292 0.7484; neighbours 1 Si at 1.68 Å, 1 Na at 2.36 Å
O ×1 at 0.7793 0.1844 0.8006; neighbours 1 O at 1.34 Å
O ×1 at 0.7176 0.2906 0.6837; neighbours 1 O at 1.34 Å, 1 Si at 1.71 Å
O ×1 at 0.2577 0.7500 0.1773; neighbours 1 Si at 1.60 Å, 1 Na at 2.16 Å
O ×1 at 0.7663 0.2274 0.3365; neighbours 1 Si at 1.67 Å
O ×1 at 0.1191 0.7805 0.7826; neighbours 1 O at 1.49 Å, 1 Si at 1.69 Å
Volume 784.0 Å³ per formula unit, formation energy -2.433 eV/atom

Ho4Pt
Space group C2/m (No. 12), 10 atoms in the conventional cell
Cell: a = 12.142 Å, b = 3.552 Å, c = 8.573 Å, β = 134.56 °
Ho ×4 at 0.5759 0.0000 0.3404; neighbours 2 Pt at 2.96 Å, 12 Ho at 3.33–4.73 Å
Ho ×4 at 0.7393 0.5000 0.8160; neighbours 2 Pt at 2.94 Å, 12 Ho at 3.33–4.69 Å
Pt ×2 at 0.0000 0.0000 0.0000; neighbours 8 Ho at 2.94–2.96 Å
Volume 131.7 Å³ per formula unit, formation energy -0.486 eV/atom

Ba3LaNb3O12
Space group R3 (No. 146), 57 atoms in the conventional cell
Cell: a = 5.729 Å, c = 27.466 Å
Ba ×3 at 0.6667 0.3333 0.6228; neighbours 12 O at 2.76–2.95 Å
Ba ×3 at 0.3333 0.6667 0.3771; neighbours 12 O at 2.72–3.01 Å
Ba ×3 at 0.3333 0.6667 0.5345; neighbours 12 O at 2.76–2.99 Å
La ×3 at 0.6667 0.3333 0.4734; neighbours 12 O at 2.48–3.33 Å
Nb ×3 at 0.0000 0.0000 0.4240; neighbours 6 O at 1.87–2.16 Å
Nb ×3 at 0.0000 0.0000 0.5751; neighbours 6 O at 1.87–2.17 Å
Nb ×3 at 0.6667 0.3333 0.3335; neighbours 6 O at 1.99 Å
O ×9 at 0.6625 0.8166 0.6252; neighbours 2 Nb at 2.00–2.17 Å, 4 Ba at 2.78–2.98 Å
O ×9 at 0.3368 0.1944 0.3744; neighbours 2 Nb at 1.99–2.16 Å, 3 Ba at 2.72–3.01 Å, 1 La at 3.18 Å
O ×9 at 0.6759 0.7626 0.4553; neighbours 1 Nb at 1.87 Å, 2 La at 2.48–3.33 Å, 2 Ba at 2.77–2.79 Å
O ×9 at 0.3316 0.1861 0.5428; neighbours 1 Nb at 1.87 Å, 1 La at 2.53 Å, 3 Ba at 2.76–2.99 Å
Volume 260.3 Å³ per formula unit, formation energy -3.270 eV/atom

Ni21Ga2B6
Space group Fm-3m (No. 225), 116 atoms in the conventional cell
Cell: a = 10.415 Å
Ga ×8 at 0.7500 0.7500 0.2500; neighbours 16 Ni at 2.39–2.87 Å
Ni ×4 at 0.0000 0.5000 0.0000; neighbours 12 Ni at 2.49 Å
Ni ×32 at 0.8823 0.8823 0.1177; neighbours 3 B at 2.07 Å, 1 Ga at 2.39 Å, 9 Ni at 2.45–2.60 Å
Ni ×48 at 0.1687 0.6687 0.0000; neighbours 2 B at 2.07 Å, 10 Ni at 2.39–2.60 Å, 2 Ga at 2.87 Å
B ×24 at 0.5000 0.5000 0.2265; neighbours 8 Ni at 2.07 Å
Volume 282.5 Å³ per formula unit, formation energy -0.302 eV/atom
Same arrangement of atoms: Ce2Pd21Si6, Co21B6Sb2, U2Co21B6, V2Ni21B6

Yb2I2O
Space group C2/m (No. 12), 10 atoms in the conventional cell
Cell: a = 6.649 Å, b = 3.846 Å, c = 10.700 Å, β = 102.31 °
Yb ×4 at 0.8772 0.0000 0.1306; neighbours 3 O at 2.60 Å, 3 I at 3.06 Å
I ×4 at 0.8876 0.5000 0.6681; neighbours 3 Yb at 3.06 Å
O ×2 at 0.5000 0.0000 0.0000; neighbours 6 Yb at 2.60 Å
Volume 133.7 Å³ per formula unit, formation energy -1.967 eV/atom

Rb2HgSbI6
Space group Fm-3m (No. 225), 40 atoms in the conventional cell
Cell: a = 11.961 Å
Rb ×8 at 0.2500 0.7500 0.7500; neighbours 12 I at 4.23 Å
Hg ×4 at 0.0000 0.5000 0.5000; neighbours 6 I at 3.01 Å
Sb ×4 at 0.0000 0.5000 0.0000; neighbours 6 I at 2.97 Å
I ×24 at 0.7485 0.5000 0.5000; neighbours 1 Sb at 2.97 Å, 1 Hg at 3.01 Å, 4 Rb at 4.23 Å
Volume 427.8 Å³ per formula unit, formation energy -0.812 eV/atom
Same arrangement of atoms: Rb2CuScCl6, Rb2TlSbBr6, K2CeAuCl6, K2LiTlF6